Relaxed crystal structures (calculated, from a machine-learned potential, ±3 kJ/mol per atom)

### LiMn3P3O12
Space group P2_1 (No. 4), 76 atoms in the conventional cell
Cell: a = 6.641 Å, b = 11.895 Å, c = 10.684 Å, β = 95.76 °
Li ×2 at 0.3515 0.0183 0.2643; neighbours 3 O at 2.04–2.25 Å
Li ×2 at 0.5515 0.5050 0.2670; neighbours 5 O at 2.05–2.21 Å
Mn ×2 at 0.4113 0.6575 0.5231; neighbours 6 O at 1.92–2.27 Å
Mn ×2 at 0.4204 0.8392 0.0230; neighbours 6 O at 1.91–2.29 Å
Mn ×2 at 0.2435 0.2798 0.2452; neighbours 6 O at 2.03–2.52 Å
Mn ×2 at 0.2505 0.2327 0.7451; neighbours 6 O at 2.09–2.42 Å
Mn ×2 at 0.0734 0.8340 0.4750; neighbours 6 O at 1.88–2.21 Å
Mn ×2 at 0.0740 0.6613 0.9742; neighbours 6 O at 1.88–2.24 Å
P ×2 at 0.4048 0.3900 0.5084; neighbours 4 O at 1.50–1.57 Å
P ×2 at 0.3960 0.1081 0.0086; neighbours 4 O at 1.50–1.57 Å
P ×2 at 0.2408 0.7088 0.2478; neighbours 4 O at 1.52–1.55 Å
P ×2 at 0.2433 0.7864 0.7480; neighbours 4 O at 1.54 Å
P ×2 at 0.1260 0.1025 0.4817; neighbours 4 O at 1.51–1.56 Å
P ×2 at 0.1172 0.3953 0.9838; neighbours 4 O at 1.50–1.57 Å
O ×2 at 0.4576 0.5025 0.5753; neighbours 1 P at 1.54 Å, 1 Mn at 1.94 Å, 1 Li at 2.04 Å
O ×2 at 0.4370 0.9934 0.0742; neighbours 1 P at 1.54 Å, 1 Mn at 1.91 Å, 1 Li at 2.18 Å
O ×2 at 0.4021 0.7082 0.6969; neighbours 1 P at 1.55 Å, 2 Mn at 1.96–2.52 Å
O ×2 at 0.4018 0.7885 0.2004; neighbours 1 P at 1.55 Å, 2 Mn at 2.00–2.42 Å
O ×2 at 0.4037 0.8127 0.4712; neighbours 1 P at 1.57 Å, 2 Mn at 1.93–2.21 Å
O ×2 at 0.4086 0.6825 0.9744; neighbours 1 P at 1.57 Å, 2 Mn at 1.93–2.24 Å
O ×2 at 0.3537 0.6304 0.3464; neighbours 1 P at 1.54 Å, 1 Mn at 1.92 Å, 1 Li at 2.21 Å
O ×2 at 0.3591 0.8654 0.8444; neighbours 1 P at 1.54 Å, 1 Mn at 1.94 Å, 1 Li at 2.16 Å
O ×2 at 0.3527 0.4058 0.3696; neighbours 1 P at 1.50 Å, 1 Mn at 2.08 Å, 1 Li at 2.15 Å
O ×2 at 0.3309 0.0971 0.8702; neighbours 1 P at 1.50 Å, 1 Li at 2.05 Å, 1 Mn at 2.13 Å
O ×2 at 0.2649 0.1576 0.3911; neighbours 1 P at 1.55 Å, 2 Mn at 2.13–2.25 Å, 1 Li at 2.25 Å
O ×2 at 0.2663 0.3366 0.9030; neighbours 1 P at 1.54 Å, 2 Mn at 2.09–2.15 Å
O ×2 at 0.2405 0.3319 0.5747; neighbours 1 P at 1.53 Å, 2 Mn at 2.10–2.16 Å
O ×2 at 0.2426 0.1659 0.0853; neighbours 1 P at 1.53 Å, 2 Mn at 2.14–2.18 Å
O ×2 at 0.2334 0.0974 0.6131; neighbours 1 P at 1.51 Å, 1 Li at 2.13 Å, 1 Mn at 2.14 Å
O ×2 at 0.2152 0.4060 0.1161; neighbours 1 P at 1.50 Å, 1 Mn at 2.03 Å
O ×2 at 0.1366 0.8644 0.6476; neighbours 1 P at 1.54 Å, 1 Mn at 1.88 Å
O ×2 at 0.1344 0.6328 0.1472; neighbours 1 P at 1.52 Å, 1 Mn at 1.88 Å
O ×2 at 0.0712 0.6747 0.5208; neighbours 1 P at 1.56 Å, 2 Mn at 1.96–2.27 Å
O ×2 at 0.0778 0.8197 0.0214; neighbours 1 P at 1.57 Å, 2 Mn at 1.95–2.29 Å
O ×2 at 0.0738 0.7797 0.3016; neighbours 1 P at 1.55 Å, 2 Mn at 1.96–2.23 Å
O ×2 at 0.0759 0.7173 0.8011; neighbours 1 P at 1.54 Å, 2 Mn at 1.97–2.26 Å
O ×2 at 0.0723 0.9863 0.4263; neighbours 1 P at 1.53 Å, 1 Mn at 1.89 Å
O ×2 at 0.0528 0.5088 0.9255; neighbours 1 P at 1.53 Å, 1 Mn at 1.89 Å
Volume 209.9 Å³ per formula unit, formation energy -4435 kJ/mol

---

### LiMnPO4
Space group Pc (No. 7), 28 atoms in the conventional cell
Cell: a = 8.123 Å, b = 5.221 Å, c = 8.423 Å, β = 106.62 °
Li ×2 at 0.8677 0.1633 0.2108; neighbours 4 O at 1.86–2.03 Å
Li ×2 at 0.3639 0.6774 0.3825; neighbours 4 O at 1.86–1.97 Å
Mn ×2 at 0.4899 0.1802 0.2693; neighbours 4 O at 2.04–2.07 Å
Mn ×2 at 0.9615 0.6646 0.0712; neighbours 5 O at 2.03–2.60 Å
P ×2 at 0.2508 0.8247 0.0056; neighbours 4 O at 1.54 Å
P ×2 at 0.7404 0.6825 0.3359; neighbours 4 O at 1.52–1.56 Å
O ×2 at 0.8773 0.2977 0.0049; neighbours 1 P at 1.54 Å, 1 Li at 1.89 Å, 1 Mn at 2.06 Å
O ×2 at 0.3205 0.0990 0.0429; neighbours 1 P at 1.54 Å, 1 Li at 1.89 Å, 1 Mn at 2.05 Å
O ×2 at 0.8051 0.8078 0.2000; neighbours 1 P at 1.54 Å, 1 Li at 1.92 Å, 1 Mn at 2.03 Å
O ×2 at 0.7121 0.3908 0.2999; neighbours 1 P at 1.56 Å, 1 Li at 2.03 Å, 2 Mn at 2.07–2.60 Å
O ×2 at 0.2277 0.7010 0.1641; neighbours 1 P at 1.54 Å, 1 Li at 1.86 Å, 1 Mn at 2.09 Å
O ×2 at 0.5754 0.8136 0.3441; neighbours 1 P at 1.52 Å, 1 Li at 1.97 Å, 1 Mn at 2.07 Å
O ×2 at 0.3778 0.3268 0.4373; neighbours 1 P at 1.54 Å, 1 Li at 1.88 Å, 1 Mn at 2.04 Å
O ×2 at 0.0688 0.1840 0.3853; neighbours 1 P at 1.54 Å, 1 Li at 1.86 Å, 1 Mn at 2.15 Å
Volume 85.6 Å³ per formula unit, formation energy -1701 kJ/mol

---

### LiMn2P2O8
Space group P1 (No. 1), 39 atoms in the conventional cell
Cell: a = 7.192 Å, b = 7.373 Å, c = 9.443 Å, α = 90.02 °, β = 90.17 °, γ = 118.59 °
Li ×1 at 0.7637 0.8300 0.2464; neighbours 4 O at 1.84–1.98 Å
Li ×1 at 0.9242 0.1503 0.7499; neighbours 4 O at 1.81–2.23 Å
Li ×1 at 0.1948 0.9485 0.2537; neighbours 4 O at 1.83–2.07 Å
Mn ×1 at 0.3923 0.3869 0.0877; neighbours 5 O at 1.80–2.17 Å
Mn ×1 at 0.0702 0.5680 0.0212; neighbours 5 O at 1.86–2.09 Å
Mn ×1 at 0.5343 0.9597 0.0235; neighbours 5 O at 2.02–2.68 Å
Mn ×1 at 0.5677 0.0509 0.5170; neighbours 5 O at 2.05–2.49 Å
Mn ×1 at 0.9513 0.5459 0.5365; neighbours 5 O at 1.97–2.33 Å
Mn ×1 at 0.3967 0.4045 0.5943; neighbours 5 O at 1.83–2.19 Å
P ×1 at 0.9986 0.0075 0.4919; neighbours 4 O at 1.51–1.59 Å
P ×1 at 0.9997 0.9792 0.9901; neighbours 4 O at 1.48–1.59 Å
P ×1 at 0.3331 0.6787 0.7315; neighbours 4 O at 1.50–1.56 Å
P ×1 at 0.3290 0.6547 0.3211; neighbours 4 O at 1.51–1.62 Å
P ×1 at 0.6699 0.3459 0.8276; neighbours 4 O at 1.51–1.57 Å
P ×1 at 0.6877 0.3512 0.2315; neighbours 4 O at 1.51–1.57 Å
O ×1 at 0.0087 0.0222 0.3321; neighbours 1 P at 1.51 Å, 2 Li at 1.83 Å
O ×1 at 0.0103 0.9820 0.8339; neighbours 1 P at 1.48 Å, 1 Li at 1.81 Å
O ×1 at 0.1202 0.2112 0.0466; neighbours 1 P at 1.59 Å, 1 Mn at 1.80 Å
O ×1 at 0.3393 0.4845 0.4038; neighbours 1 P at 1.51 Å, 1 Mn at 2.00 Å
O ×1 at 0.5292 0.6558 0.6948; neighbours 1 P at 1.54 Å, 1 Mn at 1.88 Å
O ×1 at 0.1496 0.4681 0.6778; neighbours 1 P at 1.56 Å, 2 Mn at 2.19–2.22 Å, 1 Li at 2.23 Å
O ×1 at 0.3062 0.5968 0.1545; neighbours 1 P at 1.62 Å, 3 Mn at 2.02–2.68 Å
O ×1 at 0.3162 0.6963 0.8947; neighbours 1 P at 1.56 Å, 2 Mn at 1.97–2.19 Å
O ×1 at 0.5328 0.8603 0.3329; neighbours 1 P at 1.53 Å, 1 Li at 1.96 Å, 1 Mn at 2.17 Å
O ×1 at 0.7763 0.8969 0.0523; neighbours 1 P at 1.54 Å, 1 Li at 1.89 Å, 1 Mn at 2.02 Å
O ×1 at 0.8740 0.1105 0.5548; neighbours 1 P at 1.54 Å, 1 Li at 1.87 Å, 1 Mn at 2.06 Å
O ×1 at 0.1412 0.6862 0.3556; neighbours 1 P at 1.51 Å, 1 Li at 2.03 Å, 1 Mn at 2.13 Å
O ×1 at 0.3354 0.8556 0.6524; neighbours 1 P at 1.50 Å, 1 Mn at 2.05 Å
O ×1 at 0.1068 0.8616 0.0628; neighbours 1 P at 1.57 Å, 1 Li at 1.91 Å, 1 Mn at 2.09 Å
O ×1 at 0.6792 0.1464 0.8534; neighbours 1 P at 1.52 Å, 1 Li at 2.01 Å, 1 Mn at 2.05 Å
O ×1 at 0.4827 0.1648 0.1703; neighbours 1 P at 1.57 Å, 1 Li at 2.07 Å, 2 Mn at 2.17–2.21 Å
O ×1 at 0.8753 0.3707 0.1461; neighbours 1 P at 1.52 Å, 1 Mn at 1.88 Å
O ×1 at 0.7070 0.3275 0.3891; neighbours 1 P at 1.51 Å, 2 Mn at 2.16–2.21 Å
O ×1 at 0.6394 0.3581 0.6639; neighbours 1 P at 1.57 Å, 3 Mn at 2.04–2.49 Å
O ×1 at 0.4881 0.3533 0.9030; neighbours 1 P at 1.51 Å, 1 Mn at 1.94 Å
O ×1 at 0.2359 0.1310 0.5471; neighbours 1 P at 1.59 Å, 1 Mn at 1.83 Å
O ×1 at 0.8853 0.5281 0.8712; neighbours 1 P at 1.54 Å, 1 Mn at 1.86 Å
O ×1 at 0.6488 0.5347 0.1954; neighbours 1 P at 1.55 Å, 1 Mn at 1.92 Å, 1 Li at 1.98 Å
O ×1 at 0.9006 0.7862 0.5408; neighbours 1 P at 1.51 Å, 1 Mn at 1.97 Å
Volume 146.6 Å³ per formula unit, formation energy -2997 kJ/mol

---

### Li2MnP2O7
Space group P-1 (No. 2), 24 atoms in the conventional cell
Cell: a = 5.176 Å, b = 6.194 Å, c = 8.622 Å, α = 72.58 °, β = 87.01 °, γ = 84.75 °
Li ×2 at 0.6928 0.0557 0.8389; neighbours 4 O at 1.92–2.26 Å
Li ×2 at 0.2041 0.7933 0.5395; neighbours 5 O at 2.01–2.19 Å
Mn ×2 at 0.2454 0.4399 0.2614; neighbours 6 O at 2.05–2.42 Å
P ×2 at 0.7907 0.1904 0.1297; neighbours 4 O at 1.50–1.62 Å
P ×2 at 0.7150 0.7434 0.3520; neighbours 4 O at 1.50–1.63 Å
O ×2 at 0.5760 0.2876 0.6368; neighbours 1 P at 1.53 Å, 2 Li at 1.98–2.01 Å, 1 Mn at 2.39 Å
O ×2 at 0.8011 0.8458 0.4782; neighbours 1 P at 1.52 Å, 2 Li at 2.15–2.19 Å, 1 Mn at 2.42 Å
O ×2 at 0.2559 0.0764 0.8288; neighbours 2 P at 1.62 Å, 1 Li at 2.26 Å
O ×2 at 0.0717 0.1988 0.1678; neighbours 1 P at 1.52 Å, 1 Li at 1.92 Å, 1 Mn at 2.18 Å
O ×2 at 0.3981 0.7255 0.7588; neighbours 1 P at 1.50 Å, 1 Mn at 2.05 Å, 1 Li at 2.10 Å
O ×2 at 0.8836 0.5373 0.3438; neighbours 1 P at 1.50 Å, 1 Mn at 2.07 Å, 1 Li at 2.07 Å
O ×2 at 0.7308 0.2758 0.9513; neighbours 1 P at 1.51 Å, 1 Li at 1.92 Å, 1 Mn at 2.14 Å
Volume 131.3 Å³ per formula unit, formation energy -2968 kJ/mol

---

### Li2MnP2O8
Space group P-1 (No. 2), 13 atoms in the conventional cell
Cell: a = 4.550 Å, b = 4.877 Å, c = 6.880 Å, α = 89.40 °, β = 81.50 °, γ = 63.41 °
Li ×2 at 0.7075 0.7930 0.8481; neighbours 4 O at 1.84–2.29 Å
Mn ×1 at 0.5000 0.5000 0.5000; neighbours 6 O at 1.83–1.95 Å
P ×2 at 0.8994 0.8428 0.2868; neighbours 4 O at 1.49–1.56 Å
O ×2 at 0.7677 0.8527 0.0998; neighbours 1 P at 1.49 Å, 2 Li at 1.84–2.06 Å
O ×2 at 0.7197 0.7355 0.4539; neighbours 1 P at 1.54 Å, 1 Mn at 1.83 Å
O ×2 at 0.1421 0.8321 0.6557; neighbours 1 P at 1.56 Å, 1 Mn at 1.89 Å, 1 Li at 2.29 Å
O ×2 at 0.2778 0.6187 0.2687; neighbours 1 P at 1.56 Å, 1 Mn at 1.95 Å, 1 Li at 2.14 Å
Volume 134.8 Å³ per formula unit, formation energy -2953 kJ/mol

---

### LiMn3P3O12
Space group P1 (No. 1), 76 atoms in the conventional cell
Cell: a = 8.502 Å, b = 8.926 Å, c = 12.318 Å, α = 104.91 °, β = 100.47 °, γ = 103.04 °
Li: neighbours 3 to 5 O at 1.85–2.46 Å
Mn: neighbours 6 O at 1.86–2.41 Å
P: neighbours 4 O at 1.50–1.57 Å
O: neighbours 1 P at 1.50–1.57 Å, 1 to 2 Mn at 1.86–2.41 Å, 0 to 1 Li at 1.85–2.46 Å
Volume 212.8 Å³ per formula unit, formation energy -4455 kJ/mol

---

### Li2MnP2O7
Space group R-3c (No. 167), 72 atoms in the conventional cell
Cell: a = 5.062 Å, c = 39.452 Å
Li ×12 at 0.0000 0.0000 0.3702; neighbours 3 O at 1.86 Å
Mn ×6 at 0.6667 0.3333 0.3333; neighbours 6 O at 2.20 Å
P ×12 at 0.0000 0.0000 0.2901; neighbours 4 O at 1.51–1.58 Å
O ×36 at 0.3458 0.3850 0.3663; neighbours 1 P at 1.51 Å, 1 Li at 1.86 Å, 1 Mn at 2.20 Å
O ×6 at 0.0000 0.0000 0.2500; neighbours 2 P at 1.58 Å
Volume 145.9 Å³ per formula unit, formation energy -2961 kJ/mol

---

### LiMnPO4
Space group R3 (No. 146), 126 atoms in the conventional cell
Cell: a = 13.796 Å, c = 9.262 Å
Li ×9 at 0.3565 0.8822 0.7532; neighbours 4 O at 1.92–2.00 Å
Li ×9 at 0.6557 0.1309 0.9168; neighbours 4 O at 1.91–1.95 Å
Mn ×9 at 0.4557 0.1430 0.0893; neighbours 4 O at 2.03–2.05 Å
Mn ×9 at 0.6490 0.1216 0.5824; neighbours 4 O at 2.02–2.08 Å
P ×9 at 0.8028 0.0177 0.9158; neighbours 4 O at 1.53 Å
P ×9 at 0.4596 0.1353 0.7511; neighbours 4 O at 1.53 Å
O ×9 at 0.4493 0.8860 0.5962; neighbours 1 P at 1.55 Å, 1 Li at 1.92 Å, 1 Mn at 2.04 Å
O ×9 at 0.6892 0.0124 0.9108; neighbours 1 P at 1.53 Å, 1 Li at 1.91 Å, 1 Mn at 2.04 Å
O ×9 at 0.8704 0.0867 0.0477; neighbours 1 P at 1.54 Å, 1 Li at 2.00 Å, 1 Mn at 2.08 Å
O ×9 at 0.3531 0.0200 0.7463; neighbours 1 P at 1.53 Å, 1 Li at 1.93 Å, 1 Mn at 2.03 Å
O ×9 at 0.5987 0.1337 0.1089; neighbours 1 P at 1.54 Å, 1 Li at 1.95 Å, 1 Mn at 2.05 Å
O ×9 at 0.5603 0.1166 0.7590; neighbours 1 P at 1.54 Å, 1 Li at 1.91 Å, 1 Mn at 2.02 Å
O ×9 at 0.4601 0.2007 0.8853; neighbours 1 P at 1.53 Å, 1 Li at 1.91 Å, 1 Mn at 2.04 Å
O ×9 at 0.4681 0.2016 0.6131; neighbours 1 P at 1.54 Å, 1 Li at 1.94 Å, 1 Mn at 2.05 Å
Volume 84.8 Å³ per formula unit, formation energy -1731 kJ/mol

---

Li2MnP4O12
Space group C2/c (No. 15), 76 atoms in the conventional cell
Cell: a = 9.129 Å, b = 14.516 Å, c = 7.516 Å, β = 101.32 °
Li ×8 at 0.8452 0.6628 0.2629
Mn ×4 at 0.0000 0.1288 0.2500
P ×8 at 0.1044 0.3265 0.1233
P ×8 at 0.6388 0.5736 0.6742
O ×8 at 0.6534 0.3710 0.0127
O ×8 at 0.0313 0.3361 0.9300
O ×4 at 0.0000 0.8885 0.2500
O ×8 at 0.7667 0.3996 0.3430
O ×8 at 0.6378 0.4714 0.6624
O ×8 at 0.1582 0.2328 0.1891
O ×4 at 0.0000 0.3669 0.2500
Volume 244.1 Å³ per formula unit, formation energy -4596 kJ/mol

LiMn2P3O12
Space group C2/c (No. 15), 72 atoms in the conventional cell
Cell: a = 11.600 Å, b = 11.987 Å, c = 6.091 Å, β = 112.92 °
Li ×4 at 0.5000 0.0000 0.5000
Mn ×8 at 0.7809 0.8393 0.3613
P ×4 at 0.5000 0.2233 0.7500
P ×8 at 0.2553 0.0958 0.1407
O ×8 at 0.1904 0.1634 0.9093
O ×8 at 0.2343 0.1763 0.3312
O ×8 at 0.4468 0.2967 0.5250
O ×8 at 0.8234 0.9886 0.3873
O ×8 at 0.6012 0.8545 0.2270
O ×8 at 0.6111 0.9272 0.7889
Volume 195.0 Å³ per formula unit, formation energy -3785 kJ/mol

LiMn3P3O12
Space group C2/c (No. 15), 76 atoms in the conventional cell
Cell: a = 12.124 Å, b = 11.921 Å, c = 6.575 Å, β = 117.30 °
Li ×4 at 0.0000 0.5000 0.5000
Mn ×8 at 0.2722 0.6596 0.3506
Mn ×4 at 0.0000 0.7435 0.7500
P ×8 at 0.2551 0.3929 0.3626
P ×4 at 0.0000 0.2850 0.7500
O ×8 at 0.3098 0.5076 0.3623
O ×8 at 0.0524 0.2125 0.9671
O ×8 at 0.2714 0.3171 0.1831
O ×8 at 0.9050 0.3657 0.7689
O ×8 at 0.8822 0.5992 0.7029
O ×8 at 0.3307 0.3360 0.5947
Volume 211.1 Å³ per formula unit, formation energy -4457 kJ/mol